Crystal structures (calculated, ±6 kJ/mol per atom)

### RbMg6CeO8
Space group Pm (No. 6), 16 atoms in the conventional cell
Cell: a = 3.514 Å, b = 4.113 Å, c = 13.846 Å, β = 90.22 °
Rb ×1 at 0.4909 0.5000 0.0993; neighbours 9 O at 2.74–3.65 Å
Ce ×1 at 0.9758 0.0000 0.9161; neighbours 7 O at 2.08–2.97 Å
Mg ×1 at 0.4952 0.0000 0.4626; neighbours 5 O at 2.02–2.06 Å
Mg ×1 at 0.9968 0.5000 0.5361; neighbours 5 O at 2.00–2.06 Å
Mg ×1 at 0.0002 0.0000 0.6787; neighbours 5 O at 1.97–2.09 Å
Mg ×1 at 0.9924 0.0000 0.2433; neighbours 5 O at 2.03–2.46 Å
Mg ×1 at 0.5058 0.5000 0.7574; neighbours 5 O at 2.01–2.06 Å
Mg ×1 at 0.4931 0.5000 0.3221; neighbours 5 O at 1.99–2.06 Å
O ×1 at 0.4968 0.0000 0.7579; neighbours 4 Mg at 2.06–2.09 Å, 2 Ce at 2.76–2.86 Å
O ×1 at 0.4933 0.0000 0.3168; neighbours 5 Mg at 2.02–2.06 Å, 2 Rb at 3.65 Å
O ×1 at 0.0024 0.5000 0.6842; neighbours 5 Mg at 2.02–2.06 Å
O ×1 at 0.9920 0.5000 0.2549; neighbours 4 Mg at 1.99–2.06 Å, 2 Rb at 2.78 Å
O ×1 at 0.9930 0.0000 0.0659; neighbours 1 Ce at 2.08 Å, 1 Mg at 2.46 Å, 4 Rb at 2.74 Å
O ×1 at 0.9961 0.0000 0.5361; neighbours 5 Mg at 1.97–2.06 Å
O ×1 at 0.5808 0.5000 0.9015; neighbours 1 Mg at 2.01 Å, 4 Ce at 2.49–2.97 Å, 1 Rb at 2.76 Å
O ×1 at 0.4955 0.5000 0.4673; neighbours 5 Mg at 2.00–2.06 Å
Volume 200.1 Å³ per formula unit, formation energy −4481 kJ/mol

### CeThB8
Space group Cmmm (No. 65), 40 atoms in the conventional cell
Cell: a = 10.159 Å, b = 10.229 Å, c = 4.094 Å
Ce ×4 at 0.5000 0.8155 0.0000; neighbours 18 B at 2.75–3.10 Å, 4 Th at 3.71–3.74 Å, 3 Ce at 3.77–4.09 Å
Th ×4 at 0.1857 0.0000 0.0000; neighbours 18 B at 2.77–3.07 Å, 4 Ce at 3.71–3.74 Å, 3 Th at 3.77–4.09 Å
B ×8 at 0.7500 0.7500 0.7979; neighbours 5 B at 1.65–1.78 Å, 2 Ce at 2.75 Å, 2 Th at 2.77 Å
B ×8 at 0.6814 0.8568 0.5000; neighbours 5 B at 1.74–1.83 Å, 2 Ce at 2.79 Å, 2 Th at 2.86 Å
B ×8 at 0.6427 0.3177 0.5000; neighbours 5 B at 1.74–1.83 Å, 2 Th at 2.80 Å, 2 Ce at 2.85 Å
B ×4 at 0.5000 0.5885 0.5000; neighbours 3 B at 1.74–1.81 Å, 4 Th at 2.93 Å, 2 Ce at 3.10 Å
B ×4 at 0.4110 0.0000 0.5000; neighbours 3 B at 1.74–1.81 Å, 4 Ce at 2.93 Å, 2 Th at 3.07 Å
Volume 106.4 Å³ per formula unit, formation energy −628 kJ/mol

### CaEuGe4O12
Space group P4/mmm (No. 123), 18 atoms in the conventional cell
Cell: a = 5.162 Å, c = 7.579 Å
Ca ×1 at 0.5000 0.5000 0.0000; neighbours 12 O at 2.58–2.74 Å
Eu ×1 at 0.0000 0.0000 0.5000; neighbours 12 O at 2.53–2.58 Å
Ge ×4 at 0.0000 0.5000 0.7633; neighbours 6 O at 1.79–2.00 Å
O ×8 at 0.2476 0.2476 0.7329; neighbours 2 Ge at 1.84 Å, 1 Eu at 2.53 Å, 1 Ca at 2.74 Å
O ×2 at 0.0000 0.5000 0.5000; neighbours 2 Ge at 2.00 Å, 2 Eu at 2.58 Å
O ×2 at 0.0000 0.5000 0.0000; neighbours 2 Ge at 1.79 Å, 2 Ca at 2.58 Å
Volume 201.9 Å³ per formula unit, formation energy −3172 kJ/mol

### SrMoP2O8
Space group P-1 (No. 2), 24 atoms in the conventional cell
Cell: a = 5.505 Å, b = 6.590 Å, c = 9.324 Å, α = 107.65 °, β = 103.78 °, γ = 96.60 °
Sr ×2 at 0.2888 0.7502 0.0366; neighbours 9 O at 2.36–3.09 Å
Mo ×2 at 0.6081 0.8750 0.5597; neighbours 6 O at 1.88–2.10 Å, 1 Mo at 2.51 Å
P ×2 at 0.3850 0.4394 0.2339; neighbours 4 O at 1.50–1.57 Å
P ×2 at 0.8855 0.0303 0.2982; neighbours 4 O at 1.49–1.61 Å
O ×2 at 0.8745 0.5738 0.8689; neighbours 1 P at 1.50 Å, 2 Sr at 2.36–2.69 Å
O ×2 at 0.5886 0.5115 0.1674; neighbours 1 P at 1.50 Å, 2 Sr at 2.44–2.74 Å
O ×2 at 0.5853 0.7808 0.7395; neighbours 1 P at 1.56 Å, 1 Mo at 1.98 Å, 1 Sr at 3.05 Å
O ×2 at 0.9114 0.1179 0.6956; neighbours 1 P at 1.57 Å, 1 Mo at 2.03 Å, 1 Sr at 2.90 Å
O ×2 at 0.9469 0.7553 0.5817; neighbours 1 P at 1.53 Å, 1 Mo at 2.10 Å
O ×2 at 0.2450 0.9917 0.8669; neighbours 1 P at 1.49 Å, 2 Sr at 2.55–2.69 Å
O ×2 at 0.4265 0.6104 0.4020; neighbours 1 P at 1.57 Å, 1 Mo at 1.88 Å
O ×2 at 0.6647 0.9620 0.3708; neighbours 1 P at 1.61 Å, 2 Mo at 2.06–2.09 Å, 1 Sr at 3.09 Å
Volume 153.3 Å³ per formula unit, formation energy −2944 kJ/mol

### Ce2PdGe6
Space group Amm2 (No. 38), 18 atoms in the conventional cell
Cell: a = 4.145 Å, b = 4.064 Å, c = 22.052 Å
Ce ×2 at 0.0000 0.0000 0.7792; neighbours 10 Ge at 3.07–3.23 Å, 6 Ce at 4.06–4.17 Å
Ce ×2 at 0.0000 0.5000 0.6139; neighbours 10 Ge at 3.13–3.37 Å, 4 Pd at 3.16 Å, 6 Ce at 4.06–4.17 Å
Ge ×2 at 0.0000 0.5000 0.9953; neighbours 1 Ge at 2.46 Å, 2 Pd at 2.48 Å, 2 Ce at 3.31 Å
Ge ×2 at 0.0000 0.5000 0.8838; neighbours 1 Ge at 2.46 Å, 2 Ce at 3.07 Å
Ge ×2 at 0.5000 0.0000 0.9941; neighbours 2 Pd at 2.46 Å, 1 Ge at 2.46 Å, 2 Ce at 3.36 Å
Ge ×2 at 0.5000 0.0000 0.8825; neighbours 1 Ge at 2.46 Å, 2 Ce at 3.08 Å
Ge ×2 at 0.5000 0.0000 0.6669; neighbours 1 Pd at 2.43 Å, 2 Ge at 2.52 Å, 6 Ce at 3.13–3.23 Å
Ge ×2 at 0.5000 0.5000 0.7344; neighbours 2 Ge at 2.52 Å, 6 Ce at 3.07–3.37 Å
Pd ×2 at 0.5000 0.0000 0.5568; neighbours 5 Ge at 2.43–2.48 Å, 4 Ce at 3.16 Å
Volume 185.7 Å³ per formula unit, formation energy −536 kJ/mol

### Y3GaC
Space group Pm-3m (No. 221), 5 atoms in the conventional cell
Cell: a = 4.836 Å
Y ×3 at 0.5000 0.0000 0.5000; neighbours 2 C at 2.42 Å, 8 Y at 3.42 Å, 4 Ga at 3.42 Å
Ga ×1 at 0.0000 0.0000 0.0000; neighbours 12 Y at 3.42 Å
C ×1 at 0.5000 0.5000 0.5000; neighbours 6 Y at 2.42 Å
Volume 113.1 Å³ per formula unit, formation energy −292 kJ/mol

### NbOs2Al
Space group Fm-3m (No. 225), 16 atoms in the conventional cell
Cell: a = 6.172 Å
Nb ×4 at 0.0000 0.0000 0.0000; neighbours 8 Os at 2.67 Å, 6 Al at 3.09 Å
Al ×4 at 0.5000 0.0000 0.0000; neighbours 8 Os at 2.67 Å, 6 Nb at 3.09 Å
Os ×8 at 0.7500 0.2500 0.7500; neighbours 4 Nb at 2.67 Å, 4 Al at 2.67 Å, 6 Os at 3.09 Å
Volume 58.8 Å³ per formula unit, formation energy −178 kJ/mol

### Be17Hf2
Space group R-3m (No. 166), 57 atoms in the conventional cell
Cell: a = 7.459 Å, c = 10.884 Å
Hf ×6 at 0.3333 0.6667 0.5044; neighbours 19 Be at 2.62–2.85 Å, 4 Hf at 3.53–4.31 Å
Be ×6 at 0.3333 0.6667 0.2637; neighbours 13 Be at 2.11–2.40 Å, 1 Hf at 2.62 Å
Be ×9 at 0.1667 0.8333 0.3333; neighbours 10 Be at 2.13–2.28 Å, 2 Hf at 2.85 Å
Be ×18 at 0.3333 0.9552 0.1667; neighbours 10 Be at 2.13–2.40 Å, 2 Hf at 2.67 Å
Be ×18 at 0.9974 0.4987 0.3425; neighbours 9 Be at 2.15–2.33 Å, 3 Hf at 2.71–2.84 Å
Volume 174.8 Å³ per formula unit, formation energy −434 kJ/mol